## Crystal structures (computed, machine-learned potential, ±0.03 eV/atom)

Na6Ni2C4PO16
Space group C2/c (No. 15), 116 atoms in the conventional cell
Cell: a = 13.720 Å, b = 13.799 Å, c = 9.611 Å, β = 134.34 °
Na ×8; neighbours 6 O at 2.33–2.57 Å
Na ×8; neighbours 6 O at 2.32–2.57 Å
Na ×4; neighbours 6 O at 2.34–2.42 Å
Na ×4; neighbours 6 O at 2.30–2.45 Å
Ni ×4; neighbours 6 O at 2.06 Å
Ni ×4; neighbours 6 O at 2.06–2.08 Å
P ×4; neighbours 4 O at 1.51–1.56 Å
C ×8; neighbours 3 O at 1.28 Å
C ×8; neighbours 3 O at 1.28 Å
O ×8; neighbours 1 C at 1.28 Å, 1 Ni at 2.06 Å, 2 Na at 2.34–2.45 Å
O ×8; neighbours 1 C at 1.28 Å, 1 Ni at 2.06 Å, 2 Na at 2.32–2.37 Å
O ×8; neighbours 1 C at 1.28 Å, 1 Ni at 2.07 Å, 2 Na at 2.33–2.43 Å
O ×8; neighbours 1 C at 1.28 Å, 1 Ni at 2.07 Å, 2 Na at 2.33–2.40 Å
O ×8; neighbours 1 C at 1.29 Å, 1 Ni at 2.08 Å, 2 Na at 2.30–2.42 Å
O ×8; neighbours 1 P at 1.56 Å, 3 Na at 2.41–2.57 Å
O ×8; neighbours 1 C at 1.28 Å, 1 Ni at 2.06 Å, 2 Na at 2.34–2.37 Å
O ×8; neighbours 1 P at 1.51 Å, 3 Na at 2.40–2.42 Å
Volume 325.3 Å³ per formula unit, formation energy -1.856 eV/atom

---

Na2NiCPO7
Space group P1 (No. 1), 48 atoms in the conventional cell
Cell: a = 6.600 Å, b = 9.795 Å, c = 9.952 Å, α = 62.16 °, β = 89.78 °, γ = 89.76 °
Na ×1; neighbours 7 O at 2.33–2.73 Å
Na ×1; neighbours 7 O at 2.32–2.82 Å
Na ×1; neighbours 7 O at 2.24–2.88 Å
Na ×1; neighbours 6 O at 2.27–2.96 Å
Na ×1; neighbours 7 O at 2.25–2.71 Å
Na ×1; neighbours 7 O at 2.25–2.87 Å
Na ×1; neighbours 7 O at 2.26–2.63 Å
Na ×1; neighbours 7 O at 2.26–2.62 Å
Ni ×1; neighbours 6 O at 1.87–2.08 Å
Ni ×1; neighbours 6 O at 1.88–2.10 Å
Ni ×1; neighbours 6 O at 1.88–2.07 Å
Ni ×1; neighbours 6 O at 1.90–2.12 Å
P ×1; neighbours 4 O at 1.52–1.57 Å
P ×1; neighbours 4 O at 1.51–1.58 Å
P ×1; neighbours 4 O at 1.52–1.56 Å
P ×1; neighbours 4 O at 1.53–1.55 Å
C ×1; neighbours 3 O at 1.23–1.31 Å
C ×1; neighbours 3 O at 1.23–1.31 Å
C ×1; neighbours 3 O at 1.22–1.31 Å
C ×1; neighbours 3 O at 1.24–1.31 Å
O ×1; neighbours 1 C at 1.31 Å, 1 Ni at 1.88 Å, 3 Na at 2.45–2.55 Å
O ×1; neighbours 1 P at 1.54 Å, 1 Ni at 2.08 Å, 2 Na at 2.35–2.71 Å
O ×1; neighbours 1 P at 1.53 Å, 1 Ni at 2.07 Å, 2 Na at 2.35–2.87 Å
O ×1; neighbours 1 P at 1.54 Å, 1 Ni at 1.92 Å, 2 Na at 2.34 Å
O ×1; neighbours 1 P at 1.56 Å, 1 Ni at 1.95 Å, 2 Na at 2.38 Å
O ×1; neighbours 1 P at 1.55 Å, 1 Ni at 1.87 Å, 1 Na at 2.45 Å
O ×1; neighbours 1 P at 1.52 Å, 1 Ni at 1.90 Å, 1 Na at 2.31 Å
O ×1; neighbours 1 P at 1.52 Å, 1 Ni at 2.10 Å, 2 Na at 2.29–2.63 Å
O ×1; neighbours 1 P at 1.51 Å, 1 Ni at 2.03 Å, 1 Na at 2.51 Å
O ×1; neighbours 1 C at 1.30 Å, 1 Ni at 1.92 Å, 1 Na at 2.41 Å
O ×1; neighbours 1 C at 1.31 Å, 1 Ni at 1.93 Å, 2 Na at 2.26 Å
O ×1; neighbours 1 C at 1.30 Å, 1 Ni at 1.88 Å, 1 Na at 2.52 Å
O ×1; neighbours 1 C at 1.22 Å, 2 Na at 2.24–2.27 Å
O ×1; neighbours 1 C at 1.24 Å, 3 Na at 2.33–2.44 Å
O ×1; neighbours 1 C at 1.23 Å, 2 Na at 2.36 Å
O ×1; neighbours 1 C at 1.23 Å, 2 Na at 2.25 Å
O ×1; neighbours 1 C at 1.30 Å, 1 Ni at 1.89 Å, 2 Na at 2.52 Å
O ×1; neighbours 1 C at 1.31 Å, 1 Ni at 1.92 Å, 3 Na at 2.32–2.96 Å
O ×1; neighbours 1 C at 1.29 Å, 1 Ni at 1.99 Å, 2 Na at 2.33 Å
O ×1; neighbours 1 P at 1.52 Å, 1 Ni at 2.06 Å, 2 Na at 2.37–2.82 Å
O ×1; neighbours 1 P at 1.52 Å, 1 Ni at 2.07 Å, 2 Na at 2.35–2.73 Å
O ×1; neighbours 1 P at 1.53 Å, 1 Ni at 1.91 Å, 2 Na at 2.33–2.37 Å
O ×1; neighbours 1 P at 1.57 Å, 1 Ni at 1.91 Å, 2 Na at 2.50–2.52 Å
O ×1; neighbours 1 P at 1.58 Å, 1 Ni at 1.88 Å, 2 Na at 2.41–2.43 Å
O ×1; neighbours 1 P at 1.54 Å, 1 Ni at 1.92 Å, 2 Na at 2.31 Å
O ×1; neighbours 1 P at 1.53 Å, 1 Ni at 2.08 Å, 2 Na at 2.30–2.44 Å
O ×1; neighbours 1 P at 1.54 Å, 1 Ni at 2.12 Å, 3 Na at 2.42–2.88 Å
O ×1; neighbours 1 C at 1.31 Å, 1 Ni at 1.90 Å, 2 Na at 2.60 Å
Volume 142.2 Å³ per formula unit, formation energy -1.937 eV/atom